Crystal structure (calculated, machine-learned potential, ±0.05 eV per atom)

CaPrAg2
Space group Fm-3m (No. 225), 16 atoms in the conventional cell
Cell: a = 7.387 Å
Ca ×4 at 0.5000 0.5000 0.5000; neighbours 8 Ag at 3.20 Å, 6 Pr at 3.69 Å
Pr ×4 at 0.0000 0.0000 0.0000; neighbours 8 Ag at 3.20 Å, 6 Ca at 3.69 Å
Ag ×8 at 0.7500 0.2500 0.7500; neighbours 4 Pr at 3.20 Å, 4 Ca at 3.20 Å
Volume 100.8 Å³ per formula unit, formation energy -0.94 eV per formula unit
Same arrangement of atoms: UAu2Sn, Be2MnRh, PmPrZn2, Mg2AcCe